# Relaxed crystal structures (calculated, machine-learned potential, ±3 kJ/mol per atom)

### LiFe2B2O6
Space group P-1 (No. 2), 22 atoms in the conventional cell
Cell: a = 5.136 Å, b = 5.165 Å, c = 9.957 Å, α = 90.10 °, β = 91.21 °, γ = 119.26 °
Li ×2 at 0.4826 0.6528 0.1509; neighbours 4 O at 1.88–2.00 Å
Fe ×2 at 0.8430 0.0213 0.3723; neighbours 5 O at 1.87–2.06 Å
Fe ×2 at 0.8133 0.3233 0.1231; neighbours 5 O at 1.94–2.15 Å
B ×2 at 0.1628 0.9966 0.1241; neighbours 3 O at 1.36–1.40 Å
B ×2 at 0.1715 0.6768 0.3706; neighbours 3 O at 1.35–1.39 Å
O ×2 at 0.1315 0.8995 0.4282; neighbours 1 B at 1.39 Å, 2 Fe at 1.94–2.02 Å
O ×2 at 0.1616 0.7382 0.0868; neighbours 1 B at 1.38 Å, 1 Li at 2.00 Å, 2 Fe at 2.05–2.13 Å
O ×2 at 0.8991 0.9777 0.1706; neighbours 1 B at 1.40 Å, 1 Li at 1.98 Å, 2 Fe at 2.06–2.09 Å
O ×2 at 0.9224 0.4141 0.3333; neighbours 1 B at 1.38 Å, 2 Fe at 1.91–2.15 Å
O ×2 at 0.5887 0.7344 0.8852; neighbours 1 B at 1.36 Å, 1 Li at 1.88 Å, 1 Fe at 1.94 Å
O ×2 at 0.4478 0.7213 0.3455; neighbours 1 B at 1.35 Å, 1 Fe at 1.87 Å, 1 Li at 2.00 Å
Volume 115.2 Å³ per formula unit, formation energy -2330 kJ/mol

### Co3In2S2
Space group R-3m (No. 166), 21 atoms in the conventional cell
Cell: a = 5.280 Å, c = 13.485 Å
In ×3 at 0.6667 0.3333 0.8333; neighbours 8 S at 2.97–3.41 Å
In ×3 at 0.0000 0.0000 0.0000; neighbours 6 S at 3.13 Å
Co ×9 at 0.1667 0.3333 0.8333; neighbours 2 S at 2.16 Å
S ×6 at 0.0000 0.0000 0.7204; neighbours 3 Co at 2.16 Å, 7 In at 2.97–3.41 Å
Volume 108.5 Å³ per formula unit, formation energy -285 kJ/mol
Same arrangement of atoms: Ni3Pb2Se2, Ni3In2Se2, Ni3In2S2, Tl2Rh3S2


# Crystal structures of Li8Mn7FeB8O24 (±30 kJ/mol)

a) P1, 480.1 Å³ per formula unit, relative energy 11.8 kJ/mol; a = 5.171 Å, b = 5.879 Å, c = 15.980 Å, α = 81.3 °, β = 89.0 °, γ = 89.4 °
   Li: 4 O at 1.89–2.03 Å
   Mn: 5 O at 2.05–2.32 Å
   Fe: 5 O at 1.98–2.30 Å
   B: 3 O at 1.36–1.39 Å
   O: 1 B at 1.36–1.39 Å, 1 to 2 Li at 1.89–2.03 Å, 0 to 1 Fe at 1.98–2.30 Å, 0 to 2 Mn at 2.05–2.32 Å

b) P1, 473.3 Å³ per formula unit, relative energy 0.0 kJ/mol; a = 5.157 Å, b = 5.165 Å, c = 20.488 Å, α = 90.9 °, β = 90.8 °, γ = 119.8 °
   Li: 4 O at 1.86–2.03 Å
   Mn: 5 O at 2.05–2.25 Å
   Fe: 5 O at 1.98–2.20 Å
   B: 3 O at 1.37–1.39 Å
   O: 1 B at 1.37–1.39 Å, 1 to 2 Li at 1.86–2.03 Å, 0 to 2 Mn at 2.05–2.25 Å, 0 to 1 Fe at 1.98–2.20 Å


# RFeB4 in Pbam (No. 55): R = Sm, Tb, Ho, Er, Tm and Lu (±0.05 eV/atom)

| compound | a (Å) | b (Å) | c (Å) | R–B distance (Å) | formation energy (eV/atom) |
| --- | --- | --- | --- | --- | --- |
| SmFeB4 | 5.936 | 11.488 | 3.429 | 2.61 | -0.568 |
| TbFeB4 | 5.889 | 11.393 | 3.386 | 2.58 | -0.617 |
| HoFeB4 | 5.864 | 11.342 | 3.357 | 2.56 | -0.647 |
| ErFeB4 | 5.852 | 11.316 | 3.345 | 2.55 | -0.657 |
| TmFeB4 | 5.840 | 11.291 | 3.334 | 2.54 | -0.656 |
| LuFeB4 | 5.823 | 11.255 | 3.321 | 2.53 | -0.659 |